# Relaxed crystal structures (computed, from a machine-learned potential, ±5 kJ/mol per atom)

Li7BiO6
Space group R3 (No. 146), 42 atoms in the conventional cell
Cell: a = 5.585 Å, c = 14.933 Å
Li ×9 at 0.6178 0.6122 0.8832; neighbours 4 O at 1.85–2.03 Å
Li ×9 at 0.9868 0.7151 0.7825; neighbours 4 O at 1.94–1.99 Å
Li ×3 at 0.6667 0.3333 0.6805; neighbours 6 O at 2.07–2.45 Å
Bi ×3 at 0.0000 0.0000 0.9983; neighbours 6 O at 2.08–2.11 Å
O ×9 at 0.6164 0.6279 0.7490; neighbours 5 Li at 1.94–2.07 Å, 1 Bi at 2.11 Å
O ×9 at 0.0106 0.7104 0.9135; neighbours 5 Li at 1.85–2.45 Å, 1 Bi at 2.08 Å
Volume 134.5 Å³ per formula unit, formation energy -2514 kJ/mol
Same arrangement of atoms: Li7TaO6, Li7SbO6, Li7NbO6

FeGaAs2
Space group Pna2_1 (No. 33), 16 atoms in the conventional cell
Cell: a = 6.822 Å, b = 7.957 Å, c = 6.542 Å
Ga ×4 at 0.0835 0.3752 0.0071; neighbours 4 As at 2.45 Å
Fe ×4 at 0.0809 0.8741 0.0070; neighbours 4 As at 2.41 Å
As ×4 at 0.5868 0.1276 0.3835; neighbours 2 Fe at 2.41 Å, 2 Ga at 2.46 Å
As ×4 at 0.9203 0.1217 0.8756; neighbours 2 Fe at 2.41 Å, 2 Ga at 2.45 Å
Volume 88.8 Å³ per formula unit, formation energy 5 kJ/mol

KHAs2O6
Space group P2_1/c (No. 14), 40 atoms in the conventional cell
Cell: a = 6.027 Å, b = 9.643 Å, c = 9.066 Å, β = 94.64 °
K ×4 at 0.1069 0.8072 0.4735; neighbours 7 O at 2.67–3.06 Å
As ×4 at 0.6570 0.8888 0.7430; neighbours 4 O at 1.64–1.71 Å
As ×4 at 0.6121 0.5993 0.5828; neighbours 6 O at 1.75–1.87 Å, 1 As at 2.72 Å
H ×4 at 0.9467 0.5470 0.7132; neighbours 1 O at 0.99 Å
O ×4 at 0.8863 0.9417 0.6754; neighbours 1 As at 1.64 Å, 2 K at 2.68–2.77 Å
O ×4 at 0.6999 0.8141 0.9127; neighbours 2 As at 1.70–1.87 Å, 1 K at 2.73 Å
O ×4 at 0.5345 0.5190 0.7582; neighbours 2 As at 1.70–1.86 Å
O ×4 at 0.5092 0.7683 0.6368; neighbours 2 As at 1.71–1.82 Å, 1 K at 2.76 Å
O ×4 at 0.8796 0.6311 0.6662; neighbours 1 H at 0.99 Å, 1 As at 1.75 Å, 2 K at 2.86–3.06 Å
O ×4 at 0.6652 0.4307 0.5046; neighbours 2 As at 1.81 Å, 1 K at 2.67 Å
Volume 131.3 Å³ per formula unit, formation energy -1529 kJ/mol